# Crystal structures (computed, ±1.2 kcal/mol per atom)

### Sr2Al3Ge
Space group P-6m2 (No. 187), 6 atoms in the conventional cell
Cell: a = 4.376 Å, c = 9.536 Å
Sr ×2 at 0.0000 0.0000 0.2547
Al ×1 at 0.3333 0.6667 0.5000
Al ×1 at 0.6667 0.3333 0.0000
Al ×1 at 0.6667 0.3333 0.5000
Ge ×1 at 0.3333 0.6667 0.0000
Volume 158.1 Å³ per formula unit, formation energy -53 kcal/mol

### Li3Mn4SnO8
Space group P-1 (No. 2), 16 atoms in the conventional cell
Cell: a = 6.099 Å, b = 6.103 Å, c = 6.118 Å, α = 60.71 °, β = 60.29 °, γ = 60.40 °
Li ×1 at 0.0000 0.0000 0.5000
Li ×1 at 0.0000 0.5000 0.0000
Li ×1 at 0.5000 0.0000 0.0000
Mn ×1 at 0.0000 0.5000 0.5000
Mn ×1 at 0.5000 0.0000 0.5000
Mn ×1 at 0.5000 0.5000 0.5000
Mn ×1 at 0.0000 0.0000 0.0000
Sn ×1 at 0.5000 0.5000 0.0000
O ×2 at 0.7599 0.7192 0.7416
O ×2 at 0.2233 0.2766 0.7218
O ×2 at 0.7379 0.2624 0.2374
O ×2 at 0.2756 0.7538 0.2249
Volume 162.7 Å³ per formula unit, formation energy -775 kcal/mol

### Mg4Si3
Space group P1 (No. 1), 14 atoms in the conventional cell
Cell: a = 6.691 Å, b = 6.824 Å, c = 7.192 Å, α = 88.32 °, β = 74.18 °, γ = 61.31 °
Mg ×1 at 0.5632 0.7043 0.1379
Mg ×1 at 0.6758 0.9984 0.8297
Mg ×1 at 0.4886 0.0616 0.4379
Mg ×1 at 0.1532 0.4514 0.7980
Mg ×1 at 0.8267 0.5259 0.4558
Mg ×1 at 0.0575 0.9037 0.4253
Mg ×1 at 0.2891 0.8816 0.8173
Mg ×1 at 0.8243 0.2073 0.1256
Si ×1 at 0.4217 0.4898 0.4428
Si ×1 at 0.2917 0.4505 0.1692
Si ×1 at 0.9492 0.2173 0.7068
Si ×1 at 0.9243 0.7682 0.1317
Si ×1 at 0.5429 0.4607 0.8636
Si ×1 at 0.2420 0.1292 0.1583
Volume 137.6 Å³ per formula unit, formation energy 6 kcal/mol

### Cu2GeO4
Space group I4_1/amd (No. 141), 28 atoms in the conventional cell, origin choice 2
Cell: a = 5.576 Å, c = 9.372 Å
Cu ×8 at 0.0000 0.0000 0.0000
Ge ×4 at 0.5000 0.2500 0.1250
O ×16 at 0.5000 0.5079 0.2341
Volume 72.9 Å³ per formula unit, formation energy -213 kcal/mol